Crystal structures (calculated, from a machine-learned potential, ±0.05 eV per atom)

### HfRu3
Space group P6_3/mmc (No. 194), 8 atoms in the conventional cell
Cell: a = 5.606 Å, c = 4.423 Å
Hf ×2 at 0.6667 0.3333 0.2500; neighbours 12 Ru at 2.75–2.80 Å, 6 Hf at 3.92 Å
Ru ×6 at 0.3284 0.1642 0.7500; neighbours 8 Ru at 2.73–2.84 Å, 4 Hf at 2.75–2.80 Å
Volume 60.2 Å³ per formula unit, formation energy -0.66 eV per formula unit

---

### Tb6Ni2Sn
Space group Immm (No. 71), 36 atoms in the conventional cell
Cell: a = 9.218 Å, b = 9.627 Å, c = 10.172 Å
Tb ×8 at 0.5000 0.7964 0.2337; neighbours 2 Ni at 2.78–3.21 Å, 2 Sn at 3.08–3.34 Å, 12 Tb at 3.42–4.75 Å
Tb ×8 at 0.6939 0.5000 0.1758; neighbours 3 Ni at 2.73–2.90 Å, 1 Sn at 3.34 Å, 10 Tb at 3.42–3.75 Å
Tb ×8 at 0.7090 0.6848 0.5000; neighbours 3 Ni at 2.90–3.13 Å, 2 Sn at 3.22–3.59 Å, 10 Tb at 3.49–3.85 Å
Ni ×4 at 0.5000 0.6470 0.0000; neighbours 8 Tb at 2.78–3.13 Å, 1 Ni at 2.83 Å
Ni ×4 at 0.5000 0.5000 0.3783; neighbours 1 Ni at 2.47 Å, 8 Tb at 2.73–3.21 Å
Sn ×2 at 0.5000 0.0000 0.0000; neighbours 8 Tb at 3.08–3.22 Å
Sn ×2 at 0.0000 0.5000 0.0000; neighbours 12 Tb at 3.34–3.59 Å
Volume 225.7 Å³ per formula unit, formation energy -3.78 eV per formula unit

---

### K2VP2O8
Space group P4bm (No. 100), 26 atoms in the conventional cell
Cell: a = 8.304 Å, c = 5.295 Å
K ×4 at 0.6707 0.8293 0.6322; neighbours 10 O at 2.70–3.32 Å
V ×2 at 0.5000 0.5000 0.0995; neighbours 5 O at 1.59–1.97 Å
P ×4 at 0.8718 0.6282 0.1128; neighbours 4 O at 1.48–1.62 Å
O ×2 at 0.5000 0.0000 0.0017; neighbours 2 P at 1.62 Å, 2 K at 2.80 Å
O ×8 at 0.2144 0.9248 0.9896; neighbours 1 P at 1.53 Å, 1 V at 1.97 Å, 2 K at 2.86–2.94 Å
O ×2 at 0.5000 0.5000 0.4001; neighbours 1 V at 1.59 Å, 4 K at 3.32 Å
O ×4 at 0.1266 0.3734 0.3930; neighbours 1 P at 1.48 Å, 3 K at 2.70–2.80 Å
Volume 182.6 Å³ per formula unit, formation energy -33.91 eV per formula unit

---

### Mg6CeMn
Space group Pmm2 (No. 25), 8 atoms in the conventional cell
Cell: a = 4.883 Å, b = 4.923 Å, c = 7.843 Å
Ce ×1 at 0.5000 0.0000 0.0097; neighbours 2 Mn at 3.17 Å, 12 Mg at 3.19–4.06 Å, 4 Ce at 4.88–4.92 Å
Mg ×1 at 0.0000 0.0000 0.7297; neighbours 10 Mg at 3.07–3.47 Å, 2 Ce at 3.28 Å, 1 Mn at 3.63 Å
Mg ×1 at 0.5000 0.0000 0.4924; neighbours 2 Mn at 3.01 Å, 10 Mg at 3.03–3.47 Å, 2 Ce at 3.79–4.06 Å
Mg ×1 at 0.0000 0.5000 0.4864; neighbours 10 Mg at 2.98–3.47 Å, 2 Mn at 3.00 Å
Mg ×1 at 0.5000 0.5000 0.2680; neighbours 6 Mg at 2.98–3.16 Å, 2 Ce at 3.19 Å, 4 Mn at 3.47 Å
Mg ×1 at 0.0000 0.5000 0.0129; neighbours 6 Mg at 3.16–3.32 Å, 2 Mn at 3.17 Å, 4 Ce at 3.47 Å
Mg ×1 at 0.5000 0.5000 0.7340; neighbours 10 Mg at 3.11–3.47 Å, 2 Ce at 3.28 Å
Mn ×1 at 0.0000 0.0000 0.2671; neighbours 11 Mg at 3.00–3.63 Å, 2 Ce at 3.17 Å
Volume 188.5 Å³ per formula unit, formation energy 0.20 eV per formula unit

---

### FeNbSe5
Space group P2_1/m (No. 11), 14 atoms in the conventional cell
Cell: a = 9.123 Å, b = 3.461 Å, c = 10.064 Å, β = 114.44 °
Nb ×2 at 0.2303 0.2500 0.6330; neighbours 8 Se at 2.62–2.73 Å
Fe ×2 at 0.9394 0.2500 0.1023; neighbours 6 Se at 2.35–2.47 Å
Se ×2 at 0.6629 0.2500 0.5039; neighbours 1 Se at 2.36 Å, 2 Nb at 2.64 Å
Se ×2 at 0.5303 0.2500 0.2471; neighbours 1 Se at 2.36 Å, 2 Nb at 2.65 Å
Se ×2 at 0.9827 0.2500 0.3616; neighbours 1 Fe at 2.47 Å, 3 Nb at 2.62–2.73 Å
Se ×2 at 0.8604 0.2500 0.8486; neighbours 3 Fe at 2.35–2.41 Å
Se ×2 at 0.2593 0.2500 0.9123; neighbours 2 Fe at 2.47 Å, 1 Nb at 2.71 Å
Volume 144.6 Å³ per formula unit, formation energy -3.87 eV per formula unit

---

### NaY2Nb2P5SO24
Space group P1 (No. 1), 105 atoms in the conventional cell
Cell: a = 8.713 Å, b = 8.732 Å, c = 23.486 Å, α = 90.03 °, β = 90.30 °, γ = 119.92 °
Na: neighbours 5 to 6 O at 2.31–2.80 Å
Y: neighbours 6 O at 2.14–2.29 Å
Nb: neighbours 6 O at 1.86–2.17 Å
P: neighbours 4 O at 1.48–1.61 Å
S: neighbours 4 O at 1.45–1.50 Å
O: neighbours 0 to 1 P at 1.48–1.61 Å, 0 to 1 Nb at 1.86–2.17 Å, 0 to 1 S at 1.45–1.50 Å, 0 to 1 Na at 2.31–2.80 Å, 0 to 1 Y at 2.14–2.29 Å
Volume 516.2 Å³ per formula unit, formation energy -96.39 eV per formula unit

---

### NaNi3H8P4NO16
Space group C2/c (No. 15), 132 atoms in the conventional cell
Cell: a = 18.941 Å, b = 7.950 Å, c = 9.082 Å, β = 107.98 °
Na ×4 at 0.0000 0.5403 0.7500; neighbours 4 O at 2.21–2.27 Å
Ni ×8 at 0.1849 0.3883 0.9336; neighbours 6 O at 2.03–2.14 Å
Ni ×4 at 0.2500 0.2500 0.5000; neighbours 6 O at 2.03–2.13 Å
P ×8 at 0.1009 0.3152 0.5891; neighbours 4 O at 1.51–1.62 Å
P ×8 at 0.1996 0.0470 0.7435; neighbours 4 O at 1.50–1.62 Å
H ×8 at 0.0154 0.8834 0.8464; neighbours 1 N at 1.04 Å
H ×8 at 0.0439 0.0332 0.7460; neighbours 1 N at 1.02 Å
H ×8 at 0.0643 0.7114 0.5137; neighbours 1 O at 0.98 Å
H ×8 at 0.1399 0.7743 0.6273; neighbours 1 O at 0.98 Å
N ×4 at 0.0000 0.9608 0.7500; neighbours 4 H at 1.02 Å
O ×8 at 0.0256 0.6967 0.9687; neighbours 1 P at 1.51 Å, 1 Na at 2.27 Å
O ×8 at 0.1003 0.4103 0.7327; neighbours 1 P at 1.51 Å, 1 Ni at 2.03 Å, 1 Na at 2.21 Å
O ×8 at 0.1197 0.1213 0.6428; neighbours 2 P at 1.62 Å
O ×8 at 0.1146 0.7445 0.5188; neighbours 2 H at 0.98 Å, 1 Ni at 2.03 Å
O ×8 at 0.1829 0.8778 0.7990; neighbours 1 P at 1.50 Å, 1 Ni at 2.13 Å
O ×8 at 0.1610 0.3765 0.5228; neighbours 1 P at 1.52 Å, 2 Ni at 2.03–2.14 Å
O ×8 at 0.2303 0.1738 0.8720; neighbours 1 P at 1.52 Å, 2 Ni at 2.05–2.06 Å
O ×8 at 0.2551 0.5438 0.8685; neighbours 1 P at 1.52 Å, 2 Ni at 2.03 Å
Volume 325.2 Å³ per formula unit, formation energy -59.13 eV per formula unit

---

### Sm2V2O5
Space group Ima2 (No. 46), 36 atoms in the conventional cell
Cell: a = 15.658 Å, b = 5.602 Å, c = 5.282 Å
Sm ×8 at 0.3908 0.4824 0.0134; neighbours 9 O at 2.30–3.28 Å
V ×4 at 0.0000 0.0000 0.0157; neighbours 6 O at 1.94–2.09 Å
V ×4 at 0.2500 0.5629 0.4716; neighbours 4 O at 2.01–2.09 Å
O ×8 at 0.0161 0.7485 0.2639; neighbours 2 V at 1.94 Å, 4 Sm at 2.47–2.70 Å
O ×8 at 0.3688 0.4347 0.5222; neighbours 2 V at 2.01–2.09 Å, 4 Sm at 2.36–3.28 Å
O ×4 at 0.2500 0.5838 0.0774; neighbours 2 V at 2.06–2.09 Å, 2 Sm at 2.30 Å
Volume 115.8 Å³ per formula unit, formation energy -25.62 eV per formula unit